Relaxed crystal structure (calculated, from a machine-learned potential, ±0.03 eV/atom)

Mn3Ti3Sn2O16
Space group Cm (No. 8), 48 atoms in the conventional cell
Cell: a = 10.037 Å, b = 5.805 Å, c = 9.299 Å, β = 91.36 °
Ti ×2 at 0.3396 0.5000 0.7135; neighbours 6 O at 1.90–2.03 Å, 2 Mn at 2.88 Å
Ti ×4 at 0.9218 0.7492 0.2135; neighbours 6 O at 1.91–2.02 Å, 1 Mn at 2.89 Å, 1 Ti at 2.89 Å
Mn ×2 at 0.6725 0.5000 0.2122; neighbours 6 O at 1.87–1.96 Å, 2 Ti at 2.89 Å
Mn ×4 at 0.0866 0.7461 0.7116; neighbours 6 O at 1.87–1.95 Å, 1 Ti at 2.88 Å
Sn ×2 at 0.8286 0.5000 0.4932; neighbours 6 O at 2.01–2.12 Å
Sn ×2 at 0.1654 0.5000 0.9899; neighbours 6 O at 1.99–2.10 Å
O ×4 at 0.9169 0.7559 0.6051; neighbours 1 Ti at 1.91 Å, 1 Mn at 1.95 Å, 1 Sn at 2.01 Å
O ×2 at 0.9794 0.5000 0.3370; neighbours 2 Ti at 1.93 Å, 1 Sn at 2.12 Å
O ×2 at 0.8293 0.5000 0.1048; neighbours 1 Mn at 1.88 Å, 2 Ti at 1.98 Å
O ×2 at 0.5064 0.5000 0.3137; neighbours 2 Ti at 1.92 Å, 1 Mn at 1.93 Å
O ×2 at 0.5069 0.5000 0.8132; neighbours 1 Ti at 1.90 Å, 2 Mn at 1.93 Å
O ×4 at 0.7560 0.7183 0.3309; neighbours 1 Mn at 1.87 Å, 1 Ti at 2.02 Å, 1 Sn at 2.09 Å
O ×2 at 0.3341 0.5000 0.1075; neighbours 2 Ti at 1.96 Å, 1 Sn at 1.99 Å
O ×2 at 0.6585 0.5000 0.6059; neighbours 2 Mn at 1.92 Å, 1 Sn at 2.02 Å
O ×4 at 0.2379 0.7230 0.8318; neighbours 1 Mn at 1.87 Å, 1 Ti at 1.99 Å, 1 Sn at 2.10 Å
O ×2 at 0.1610 0.5000 0.6061; neighbours 2 Mn at 1.90 Å, 1 Ti at 2.03 Å
O ×4 at 0.0806 0.7543 0.1038; neighbours 1 Ti at 1.91 Å, 1 Mn at 1.96 Å, 1 Sn at 2.02 Å
O ×2 at 0.0187 0.5000 0.8251; neighbours 2 Mn at 1.91 Å, 1 Sn at 2.10 Å
Volume 270.8 Å³ per formula unit, formation energy -2.299 eV/atom